Crystal structure (computed, machine-learned potential, ±0.05 eV per atom)

### NaFeH4SO6F
Space group P2_1/m (No. 11), 28 atoms in the conventional cell
Cell: a = 5.702 Å, b = 7.321 Å, c = 7.207 Å, β = 113.30 °
Na ×2; neighbours 1 F at 2.24 Å, 5 O at 2.33–2.66 Å
Fe ×2; neighbours 2 F at 1.99 Å, 4 O at 2.14 Å
H ×4; neighbours 1 O at 0.97 Å
H ×4; neighbours 1 O at 0.98 Å
S ×2; neighbours 4 O at 1.45–1.50 Å
O ×2; neighbours 1 S at 1.50 Å
O ×2; neighbours 1 S at 1.45 Å, 1 Na at 2.33 Å
O ×4; neighbours 1 S at 1.48 Å, 1 Fe at 2.14 Å, 1 Na at 2.66 Å
O ×4; neighbours 2 H at 0.97 Å, 1 Fe at 2.14 Å, 1 Na at 2.41 Å
F ×2; neighbours 2 Fe at 1.99 Å, 1 Na at 2.24 Å
Volume 138.2 Å³ per formula unit, formation energy -22.86 eV per formula unit